# Bond lengths by coordination number (calculated)

| bond | neighbours | average length, median (Å) | average length, middle 80% (Å) | crystals | example |
| --- | --- | --- | --- | --- | --- |
| Pb–Br | 6 | 2.99 | 2.92–3.01 | 17 | PbH6CNBr3 |
| Pb–Br | 7 | 3.10 | 3.08–3.14 | 5 | SrPb2H10Br6O5 |

---

{"bond": "Pd(II)–Se", "neighbours": "4", "average length, median (Å)": "2.45", "average length, middle 80% (Å)": "2.42–2.49", "crystals": "8", "example": "Cs2Pd3Se4"}

---

| bond | neighbours | average length, median (Å) | average length, middle 80% (Å) | crystals | example |
| --- | --- | --- | --- | --- | --- |
| Pd–Br | 4 | 2.43 | 2.42–2.44 | 8 | PdGa2Br8 |
| Pd–Br | 6 | 2.46 | 2.44–2.60 | 6 | K2PdBr6 |